Reaction energies between solids at 0 K (calculated)

Al2Te3 + Ga2Se3 -> Al2Se3 + Ga2Te3
Formation energies (kJ/mol): Al2Te3 -272.8; Ga2Se3 -358.1; Al2Se3 -508.5; Ga2Te3 -197.2.
ΔE = 1×(-508.5) + 1×(-197.2) − 1×(-272.8) − 1×(-358.1) ≈ -75 ± 30 kJ/mol

3 BeI2 + 2 YN -> Be3N2 + 2 YI3
Formation energies (kJ/mol): BeI2 -210.0; YN -371.9; Be3N2 -601.0; YI3 -631.4.
ΔE = 1×(-601.0) + 2×(-631.4) − 3×(-210.0) − 2×(-371.9) ≈ -490 ± 40 kJ/mol

3 Li2Te + 2 LuN -> 2 Li3N + Lu2Te3
Formation energies (kJ/mol): Li2Te -347.7; LuN -386.6; Li3N -167.8; Lu2Te3 -761.1.
ΔE = 2×(-167.8) + 1×(-761.1) − 3×(-347.7) − 2×(-386.6) ≈ 720 ± 40 kJ/mol

3 K2Te + Al2O3 -> 3 K2O + Al2Te3
Formation energies (kJ/mol): K2Te -343; Al2O3 -1685; K2O -350; Al2Te3 -273.
ΔE = 3×(-350) + 1×(-273) − 3×(-343) − 1×(-1685) = 1391 ± 40 kJ/mol

3 CdF2 + Sc2Se3 -> 3 CdSe + 2 ScF3
Formation energies (kJ/mol): CdF2 -705.4; Sc2Se3 -950.3; CdSe -145.3; ScF3 -1652.7.
ΔE = 3×(-145.3) + 2×(-1652.7) − 3×(-705.4) − 1×(-950.3) ≈ -675 ± 40 kJ/mol

2 AgI + BeTe -> Ag2Te + BeI2
Formation energies (kJ/mol): AgI -62; BeTe -108; Ag2Te -33; BeI2 -210.
ΔE = 1×(-33) + 1×(-210) − 2×(-62) − 1×(-108) = -11 ± 17 kJ/mol

3 CaSe + 2 AlBr3 -> 3 CaBr2 + Al2Se3
Formation energies (kJ/mol): CaSe -446.57; AlBr3 -497.32; CaBr2 -671.83; Al2Se3 -508.47.
ΔE = 3×(-671.83) + 1×(-508.47) − 3×(-446.57) − 2×(-497.32) ≈ -190 ± 40 kJ/mol

3 SrSe + 2 GdCl3 -> 3 SrCl2 + Gd2Se3
Formation energies (kJ/mol): SrSe -459.5; GdCl3 -1015.7; SrCl2 -837.4; Gd2Se3 -1044.3.
ΔE = 3×(-837.4) + 1×(-1044.3) − 3×(-459.5) − 2×(-1015.7) ≈ -147 ± 40 kJ/mol

Cs2S + CdBr2 -> 2 CsBr + CdS   −69 ± 3 kcal/mol
2 La2O3 + 3 ZrS2 -> 2 La2S3 + 3 ZrO2   −145 ± 10 kcal/mol